# Crystal structures (computed, ±0.05 eV per atom)

La8Al7InO24
Space group Pm-3m (No. 221), 40 atoms in the conventional cell
Cell: a = 7.624 Å
La ×8 at 0.7527 0.7527 0.7527; neighbours 12 O at 2.67–2.73 Å
Al ×3 at 0.5000 0.5000 0.0000; neighbours 6 O at 1.78–1.93 Å
Al ×3 at 0.5000 0.0000 0.0000; neighbours 6 O at 1.89–1.92 Å
Al ×1 at 0.0000 0.0000 0.0000; neighbours 6 O at 1.89 Å
In ×1 at 0.5000 0.5000 0.5000; neighbours 6 O at 2.03 Å
O ×6 at 0.5000 0.7662 0.5000; neighbours 1 Al at 1.78 Å, 1 In at 2.03 Å, 4 La at 2.73 Å
O ×12 at 0.5000 0.7525 0.0000; neighbours 2 Al at 1.89–1.93 Å, 4 La at 2.70 Å
O ×6 at 0.0000 0.7516 0.0000; neighbours 2 Al at 1.89–1.92 Å, 4 La at 2.67 Å
Volume 443.1 Å³ per formula unit, formation energy -143.44 eV per formula unit
Same arrangement of atoms: Sr8MnFe7O24

Mg17Al11In
Space group Cm (No. 8), 58 atoms in the conventional cell
Cell: a = 10.524 Å, b = 14.853 Å, c = 9.126 Å, β = 125.21 °
Mg ×2 at 0.8434 0.5000 0.3402; neighbours 6 Mg at 3.04–3.52 Å, 6 Al at 3.08 Å
Mg ×2 at 0.5028 0.5000 0.0011; neighbours 4 Mg at 3.10–3.16 Å, 11 Al at 3.19–3.27 Å, 1 In at 3.28 Å
Mg ×2 at 0.4963 0.5000 0.6548; neighbours 4 Mg at 3.01–3.12 Å, 6 Al at 3.04–3.11 Å
Mg ×2 at 0.8085 0.5000 0.7132; neighbours 1 In at 2.91 Å, 4 Al at 2.96–3.12 Å, 7 Mg at 3.01–3.21 Å
Mg ×2 at 0.1023 0.5000 0.2855; neighbours 5 Al at 2.87–3.18 Å, 7 Mg at 3.04–3.16 Å
Mg ×4 at 0.0393 0.6458 0.0007; neighbours 4 Al at 2.88–3.26 Å, 8 Mg at 3.09–3.47 Å, 1 In at 3.15 Å
Mg ×4 at 0.8424 0.1586 0.3964; neighbours 5 Al at 2.89–3.19 Å, 7 Mg at 3.05–3.16 Å
Mg ×4 at 0.9405 0.6594 0.5980; neighbours 4 Al at 2.89–3.15 Å, 1 In at 3.01 Å, 7 Mg at 3.07–3.21 Å
Mg ×4 at 0.8312 0.1736 0.0036; neighbours 5 Mg at 3.02–3.47 Å, 5 Al at 3.08–3.16 Å, 1 In at 3.14 Å
Mg ×4 at 0.0147 0.6981 0.3163; neighbours 5 Al at 2.86–3.20 Å, 8 Mg at 3.02–3.52 Å
Mg ×4 at 0.1980 0.1999 0.6837; neighbours 5 Al at 2.89–3.17 Å, 7 Mg at 3.05–3.15 Å
Al ×2 at 0.3234 0.5000 0.1975; neighbours 2 Al at 2.73 Å, 1 In at 2.79 Å, 8 Mg at 2.87–3.27 Å
Al ×4 at 0.7761 0.5908 0.9984; neighbours 3 Al at 2.70–2.76 Å, 8 Mg at 2.88–3.19 Å
Al ×4 at 0.5958 0.5936 0.3680; neighbours 3 Al at 2.69–2.78 Å, 8 Mg at 2.89–3.21 Å
Al ×4 at 0.2270 0.5936 0.6291; neighbours 2 Al at 2.68–2.78 Å, 8 Mg at 2.86–3.24 Å, 1 In at 2.87 Å
Al ×4 at 0.6844 0.6831 0.1842; neighbours 3 Al at 2.69–2.76 Å, 8 Mg at 2.89–3.20 Å
Al ×4 at 0.9979 0.1833 0.8140; neighbours 3 Al at 2.68–2.76 Å, 8 Mg at 2.89–3.20 Å
In ×2 at 0.1283 0.5000 0.8230; neighbours 3 Al at 2.79–2.87 Å, 8 Mg at 2.91–3.28 Å
Volume 582.8 Å³ per formula unit, formation energy -0.90 eV per formula unit

Mg16Al12In
Space group Cm (No. 8), 58 atoms in the conventional cell
Cell: a = 10.492 Å, b = 14.742 Å, c = 9.051 Å, β = 124.39 °
Mg ×2 at 0.0017 0.0000 0.3447; neighbours 4 Mg at 3.04–3.11 Å, 6 Al at 3.06–3.10 Å, 1 In at 3.44 Å
Mg ×2 at 0.6567 0.0000 0.6659; neighbours 6 Al at 3.06–3.11 Å, 1 In at 3.06 Å, 5 Mg at 3.06–3.44 Å
Mg ×2 at 0.6876 0.0000 0.2897; neighbours 5 Al at 2.90–3.13 Å, 7 Mg at 3.04–3.15 Å
Mg ×2 at 0.9990 0.0000 0.9997; neighbours 4 Mg at 3.11–3.17 Å, 12 Al at 3.13–3.25 Å
Mg ×4 at 0.4617 0.8596 0.0011; neighbours 5 Al at 2.88–3.21 Å, 7 Mg at 3.05–3.52 Å, 1 In at 3.14 Å
Mg ×4 at 0.5571 0.8438 0.3995; neighbours 5 Al at 2.87–3.21 Å, 7 Mg at 3.06–3.16 Å
Mg ×4 at 0.6552 0.3408 0.6016; neighbours 5 Al at 2.86–3.22 Å, 7 Mg at 3.05–3.46 Å, 1 In at 3.10 Å
Mg ×4 at 0.6709 0.3251 0.9933; neighbours 6 Mg at 3.03–3.52 Å, 6 Al at 3.05–3.13 Å
Mg ×4 at 0.4852 0.8052 0.6837; neighbours 5 Al at 2.91–3.20 Å, 7 Mg at 3.03–3.44 Å, 1 In at 3.10 Å
Mg ×4 at 0.3014 0.2991 0.3181; neighbours 5 Al at 2.88–3.13 Å, 7 Mg at 3.05–3.19 Å
Al ×2 at 0.3679 0.0000 0.1766; neighbours 3 Al at 2.68–2.74 Å, 8 Mg at 2.90–3.25 Å
Al ×2 at 0.1789 0.0000 0.8179; neighbours 3 Al at 2.68–2.74 Å, 1 In at 2.88 Å, 7 Mg at 2.98–3.21 Å
Al ×4 at 0.7310 0.9082 0.0087; neighbours 3 Al at 2.71–2.74 Å, 7 Mg at 2.88–3.16 Å
Al ×4 at 0.9057 0.9065 0.6327; neighbours 3 Al at 2.69–2.76 Å, 8 Mg at 2.88–3.20 Å
Al ×4 at 0.2721 0.9058 0.3578; neighbours 3 Al at 2.67–2.78 Å, 7 Mg at 2.91–3.22 Å, 1 In at 2.97 Å
Al ×4 at 0.5048 0.3151 0.1885; neighbours 3 Al at 2.67–2.77 Å, 8 Mg at 2.87–3.20 Å
Al ×4 at 0.3174 0.3145 0.8175; neighbours 3 Al at 2.69–2.77 Å, 8 Mg at 2.86–3.21 Å
In ×2 at 0.3829 0.0000 0.7002; neighbours 3 Al at 2.88–2.97 Å, 8 Mg at 3.06–3.44 Å
Volume 577.7 Å³ per formula unit, formation energy -0.84 eV per formula unit

AlInN2
Space group I-42d (No. 122), 16 atoms in the conventional cell
Cell: a = 4.685 Å, c = 9.165 Å
Al ×4 at 0.0000 0.5000 0.7500; neighbours 4 N at 1.89 Å
In ×4 at 0.5000 0.0000 0.7500; neighbours 4 N at 2.15 Å
N ×8 at 0.7500 0.2970 0.8750; neighbours 2 Al at 1.89 Å, 2 In at 2.15 Å
Volume 50.3 Å³ per formula unit, formation energy -3.19 eV per formula unit
Same arrangement of atoms: MgGeAs2, CuGaSe2, AlCrN2, CdSnP2

* * *

# Crystal structure (±0.05 eV/atom)

### AlIn2N3
Space group Cmc2_1 (No. 36), 24 atoms in the conventional cell
Cell: a = 10.156 Å, b = 5.846 Å, c = 5.419 Å
Al ×4 at 0.5000 0.6592 0.9891; neighbours 4 N at 1.89 Å
In ×8 at 0.1620 0.6735 0.9869; neighbours 4 N at 2.15 Å
N ×8 at 0.1516 0.6812 0.3851; neighbours 1 Al at 1.89 Å, 3 In at 2.15 Å
N ×4 at 0.0000 0.1330 0.3388; neighbours 2 Al at 1.89 Å, 2 In at 2.15 Å
Volume 80.4 Å³ per formula unit, formation energy -0.558 eV/atom